Relaxed crystal structures (computed, machine-learned potential, ±3 kJ/mol per atom)

KVPO4F
Space group Pna2_1 (No. 33), 64 atoms in the conventional cell
Cell: a = 12.756 Å, b = 6.378 Å, c = 10.603 Å
K ×4 at 0.6222 0.7240 0.8000; neighbours 2 F at 2.62–2.94 Å, 7 O at 2.68–3.54 Å
K ×4 at 0.1047 0.1992 0.0571; neighbours 2 F at 2.66–3.01 Å, 7 O at 2.69–3.12 Å
V ×4 at 0.3854 0.9964 0.0031; neighbours 4 O at 1.93–2.02 Å, 2 F at 1.97–1.99 Å
V ×4 at 0.2472 0.7511 0.2525; neighbours 4 O at 1.96–2.02 Å, 2 F at 1.98 Å
P ×4 at 0.4996 0.8323 0.2539; neighbours 4 O at 1.53 Å
P ×4 at 0.1813 0.9995 0.5046; neighbours 4 O at 1.52–1.55 Å
O ×4 at 0.4852 0.9845 0.1428; neighbours 1 P at 1.54 Å, 1 V at 1.95 Å, 2 K at 2.69–2.85 Å
O ×4 at 0.5110 0.9725 0.3712; neighbours 1 P at 1.54 Å, 1 V at 1.93 Å, 2 K at 2.68–3.02 Å
O ×4 at 0.4019 0.6953 0.2730; neighbours 1 P at 1.53 Å, 1 V at 2.02 Å, 2 K at 2.71–3.01 Å
O ×4 at 0.5955 0.6932 0.2325; neighbours 1 P at 1.53 Å, 1 V at 1.98 Å, 1 K at 3.12 Å
O ×4 at 0.1114 0.8091 0.5315; neighbours 1 P at 1.53 Å, 1 V at 2.02 Å, 2 K at 2.77–2.86 Å
O ×4 at 0.1122 0.1893 0.4784; neighbours 1 P at 1.52 Å, 1 V at 1.98 Å, 1 K at 3.54 Å
O ×4 at 0.2528 0.0353 0.6205; neighbours 1 P at 1.55 Å, 1 V at 1.96 Å, 2 K at 2.89–3.02 Å
O ×4 at 0.2548 0.9553 0.3921; neighbours 1 P at 1.54 Å, 1 V at 1.97 Å, 2 K at 2.76–2.99 Å
F ×4 at 0.2696 0.0267 0.8819; neighbours 2 V at 1.97–1.99 Å, 2 K at 2.62–3.01 Å
F ×4 at 0.2714 0.9806 0.1302; neighbours 2 V at 1.98 Å, 2 K at 2.66–2.94 Å
Volume 107.8 Å³ per formula unit, formation energy -2144 kJ/mol

Rb2KZrOF5
Space group I4mm (No. 107), 20 atoms in the conventional cell
Cell: a = 6.397 Å, c = 9.192 Å
K ×2 at 0.5000 0.5000 0.0020; neighbours 5 F at 2.49–2.54 Å, 1 O at 2.61 Å
Rb ×4 at 0.0000 0.5000 0.2681; neighbours 10 F at 3.04–3.44 Å, 2 O at 3.23 Å
Zr ×2 at 0.0000 0.0000 0.0167; neighbours 1 O at 1.85 Å, 5 F at 2.05–2.20 Å
O ×2 at 0.0000 0.0000 0.2184; neighbours 1 Zr at 1.85 Å, 1 K at 2.61 Å, 4 Rb at 3.23 Å
F ×8 at 0.2750 0.7250 0.4873; neighbours 1 Zr at 2.05 Å, 1 K at 2.49 Å, 4 Rb at 3.04–3.44 Å
F ×2 at 0.5000 0.5000 0.2777; neighbours 1 Zr at 2.20 Å, 1 K at 2.54 Å, 4 Rb at 3.20 Å
Volume 188.1 Å³ per formula unit, formation energy -3225 kJ/mol

K3SO4F
Space group P-43m (No. 215), 9 atoms in the conventional cell
Cell: a = 5.350 Å
K ×3 at 0.0000 0.5000 0.5000; neighbours 2 F at 2.68 Å, 4 O at 2.71 Å
S ×1 at 0.0000 0.0000 0.0000; neighbours 4 O at 1.48 Å
O ×4 at 0.8406 0.8406 0.1594; neighbours 1 S at 1.48 Å, 3 K at 2.71 Å
F ×1 at 0.5000 0.5000 0.5000; neighbours 6 K at 2.68 Å
Volume 153.1 Å³ per formula unit, formation energy -1996 kJ/mol

KSO3F
Space group Pnma (No. 62), 24 atoms in the conventional cell
Cell: a = 8.367 Å, b = 5.824 Å, c = 7.194 Å
K ×4 at 0.6759 0.2500 0.3387; neighbours 7 O at 2.70–2.94 Å, 3 F at 2.89–3.15 Å
S ×4 at 0.5596 0.2500 0.7998; neighbours 3 O at 1.43 Å, 1 F at 1.60 Å
O ×8 at 0.5842 0.0424 0.6952; neighbours 1 S at 1.44 Å, 3 K at 2.77–2.94 Å
O ×4 at 0.4248 0.2500 0.9217; neighbours 1 S at 1.43 Å, 1 K at 2.70 Å
F ×4 at 0.7083 0.2500 0.9390; neighbours 1 S at 1.60 Å, 3 K at 2.89–3.15 Å
Volume 87.6 Å³ per formula unit, formation energy -1188 kJ/mol